## Crystal structures (calculated, ±0.05 eV/atom)

Na6Cu2C4SO16
Space group Fddd (No. 70), 232 atoms in the conventional cell, origin choice 2
Cell: a = 13.368 Å, b = 13.551 Å, c = 14.438 Å
Na ×16 at 0.1526 0.3750 0.3750
Na ×16 at 0.3750 0.3750 0.5848
Na ×16 at 0.3750 0.1571 0.3750
Cu ×16 at 0.2500 0.7500 0.5000
C ×32 at 0.2152 0.2162 0.2253
S ×8 at 0.3750 0.3750 0.3750
O ×32 at 0.7304 0.7780 0.1614
O ×32 at 0.3111 0.4381 0.3159
O ×32 at 0.7770 0.1068 0.5135
O ×32 at 0.6422 0.0234 0.4668
Volume 326.9 Å³ per formula unit, formation energy -1.758 eV/atom

Y2C3
Space group I-43d (No. 220), 40 atoms in the conventional cell
Cell: a = 8.182 Å
Y ×16 at 0.0506 0.5506 0.9494
C ×24 at 0.2500 0.7935 0.0000
Volume 68.5 Å³ per formula unit, formation energy -0.406 eV/atom

ScCuZn
Space group Amm2 (No. 38), 24 atoms in the conventional cell
Cell: a = 8.307 Å, b = 5.153 Å, c = 8.882 Å
Sc ×4 at 0.1864 0.5000 0.1677
Sc ×4 at 0.3015 0.5000 0.8356
Zn ×2 at 0.0000 0.5000 0.6631
Zn ×4 at 0.5000 0.2523 0.0856
Zn ×2 at 0.5000 0.5000 0.3330
Cu ×4 at 0.2505 0.5000 0.5001
Cu ×4 at 0.0000 0.7486 0.9128
Volume 47.5 Å³ per formula unit, formation energy -0.276 eV/atom

* * *

## Crystal structures (±5 kJ/mol per atom)

### Sm2Fe2O5
Space group P1 (No. 1), 9 atoms in the conventional cell
Cell: a = 3.848 Å, b = 4.033 Å, c = 7.534 Å, α = 86.35 °, β = 83.52 °, γ = 88.48 °
Sm ×1 at 0.0377 0.9892 0.9831; neighbours 8 O at 2.24–2.92 Å
Sm ×1 at 0.9047 0.9337 0.4565; neighbours 7 O at 2.26–2.96 Å
Fe ×1 at 0.4710 0.4605 0.2458; neighbours 5 O at 1.92–2.16 Å
Fe ×1 at 0.5681 0.5083 0.7547; neighbours 5 O at 1.98–2.11 Å
O ×1 at 0.9693 0.4531 0.2625; neighbours 2 Fe at 1.92 Å, 4 Sm at 2.48–2.92 Å
O ×1 at 0.0335 0.5036 0.8539; neighbours 2 Fe at 2.02–2.11 Å, 2 Sm at 2.24 Å
O ×1 at 0.4033 0.6471 0.5053; neighbours 2 Fe at 2.09–2.13 Å, 2 Sm at 2.26 Å
O ×1 at 0.5025 0.9878 0.1740; neighbours 2 Fe at 2.01–2.16 Å, 4 Sm at 2.37–2.96 Å
O ×1 at 0.6099 0.0167 0.7642; neighbours 2 Fe at 1.98–2.07 Å, 3 Sm at 2.45–2.60 Å
Volume 115.9 Å³ per formula unit, formation energy -2219 kJ/mol

### SmRu2
Space group P6_3/mmc (No. 194), 12 atoms in the conventional cell
Cell: a = 5.269 Å, c = 8.906 Å
Sm ×4 at 0.3333 0.6667 0.4331; neighbours 12 Ru at 3.10–3.19 Å, 4 Sm at 3.26 Å
Ru ×2 at 0.0000 0.0000 0.5000; neighbours 6 Ru at 2.71 Å, 6 Sm at 3.10 Å
Ru ×6 at 0.8302 0.1698 0.2500; neighbours 6 Ru at 2.59–2.71 Å, 6 Sm at 3.10–3.19 Å
Volume 53.5 Å³ per formula unit, formation energy -59 kJ/mol

### Ba2MgYFe3O8
Space group Cm (No. 8), 30 atoms in the conventional cell
Cell: a = 27.214 Å, b = 4.142 Å, c = 3.606 Å, β = 91.55 °
Ba ×2 at 0.1656 0.5000 0.5493; neighbours 9 O at 2.65–3.36 Å
Ba ×2 at 0.5183 0.0000 0.5055; neighbours 10 O at 2.69–3.14 Å
Y ×2 at 0.3789 0.0000 0.5225; neighbours 6 O at 2.19–2.36 Å
Mg ×2 at 0.2543 0.0000 0.4226; neighbours 5 O at 2.03–2.42 Å
Fe ×2 at 0.2967 0.5000 0.9667; neighbours 4 O at 1.90–2.20 Å
Fe ×2 at 0.5850 0.5000 0.0190; neighbours 5 O at 1.88–2.08 Å
Fe ×2 at 0.4417 0.5000 0.0291; neighbours 5 O at 1.98–2.10 Å
O ×2 at 0.3229 0.0000 0.0098; neighbours 2 Fe at 2.20 Å, 2 Y at 2.36 Å, 1 Mg at 2.42 Å
O ×2 at 0.2737 0.5000 0.4638; neighbours 2 Fe at 1.90 Å, 2 Mg at 2.14 Å, 1 Ba at 2.97 Å
O ×2 at 0.6049 0.5000 0.5228; neighbours 2 Fe at 1.88 Å, 4 Ba at 2.65–3.14 Å
O ×2 at 0.2157 0.0000 0.9315; neighbours 2 Mg at 2.03–2.14 Å, 4 Ba at 2.82–3.36 Å
O ×2 at 0.4325 0.0000 0.0263; neighbours 2 Fe at 2.09 Å, 2 Y at 2.30–2.34 Å, 2 Ba at 2.87–3.03 Å
O ×2 at 0.4052 0.5000 0.5090; neighbours 2 Fe at 2.02–2.10 Å, 2 Y at 2.19 Å
O ×2 at 0.5143 0.5000 0.9994; neighbours 2 Fe at 1.92–1.98 Å, 4 Ba at 2.74–2.76 Å
O ×2 at 0.5922 0.0000 0.0228; neighbours 2 Fe at 2.08 Å, 4 Ba at 2.66–2.72 Å
Volume 203.1 Å³ per formula unit, formation energy -3558 kJ/mol

### MgCoSn2V3P6O24
Space group P1 (No. 1), 37 atoms in the conventional cell
Cell: a = 8.249 Å, b = 8.278 Å, c = 9.017 Å, α = 63.02 °, β = 64.59 °, γ = 60.38 °
Mg ×1 at 0.0821 0.7523 0.7922; neighbours 6 O at 2.00–2.55 Å
V ×1 at 0.3572 0.3423 0.9431; neighbours 6 O at 1.84–2.09 Å
V ×1 at 0.1549 0.1570 0.5415; neighbours 6 O at 1.93–2.04 Å
V ×1 at 0.6539 0.6400 0.0438; neighbours 6 O at 1.87–2.14 Å
Co ×1 at 0.8343 0.8470 0.4794; neighbours 6 O at 1.99–2.28 Å
Sn ×1 at 0.9759 0.9882 0.0804; neighbours 3 O at 2.12–2.20 Å
Sn ×1 at 0.5349 0.5085 0.4462; neighbours 3 O at 2.22 Å
P ×1 at 0.4580 0.7491 0.7445; neighbours 4 O at 1.50–1.57 Å
P ×1 at 0.7406 0.0438 0.7464; neighbours 4 O at 1.51–1.55 Å
P ×1 at 0.0339 0.4542 0.7589; neighbours 4 O at 1.50–1.56 Å
P ×1 at 0.9721 0.5453 0.2275; neighbours 4 O at 1.50–1.55 Å
P ×1 at 0.2594 0.9533 0.2595; neighbours 4 O at 1.51–1.56 Å
P ×1 at 0.5308 0.2528 0.2559; neighbours 4 O at 1.49–1.55 Å
O ×1 at 0.7604 0.8509 0.8980; neighbours 1 P at 1.55 Å, 1 V at 2.00 Å, 1 Mg at 2.24 Å
O ×1 at 0.8733 0.4551 0.9274; neighbours 1 P at 1.53 Å, 1 V at 1.95 Å
O ×1 at 0.4883 0.7134 0.9143; neighbours 1 P at 1.53 Å, 1 V at 1.87 Å
O ×1 at 0.2875 0.9435 0.7141; neighbours 1 P at 1.53 Å, 1 V at 1.95 Å, 1 Mg at 2.55 Å
O ×1 at 0.6378 0.7249 0.5971; neighbours 1 P at 1.50 Å, 1 Co at 1.99 Å
O ×1 at 0.3704 0.6011 0.7774; neighbours 1 P at 1.57 Å, 1 V at 2.01 Å, 1 Mg at 2.04 Å
O ×1 at 0.9480 0.0389 0.6876; neighbours 1 P at 1.54 Å, 1 Mg at 2.00 Å, 1 V at 2.04 Å
O ×1 at 0.6007 0.2213 0.8099; neighbours 1 P at 1.53 Å, 1 V at 1.87 Å
O ×1 at 0.0221 0.3473 0.3597; neighbours 1 P at 1.50 Å, 1 V at 1.96 Å
O ×1 at 0.2291 0.3612 0.8064; neighbours 1 P at 1.56 Å, 1 V at 1.85 Å
O ×1 at 0.9812 0.7011 0.2692; neighbours 1 P at 1.54 Å, 1 Sn at 2.20 Å, 1 Co at 2.28 Å
O ×1 at 0.2718 0.9585 0.4196; neighbours 1 P at 1.51 Å, 1 V at 2.00 Å
O ×1 at 0.6877 0.0520 0.6019; neighbours 1 P at 1.51 Å, 1 Co at 2.02 Å
O ×1 at 0.0319 0.3399 0.6706; neighbours 1 P at 1.50 Å, 1 V at 1.93 Å
O ×1 at 0.7614 0.6086 0.2250; neighbours 1 P at 1.55 Å, 1 V at 2.04 Å, 1 Sn at 2.23 Å
O ×1 at 0.0226 0.6639 0.6445; neighbours 1 P at 1.54 Å, 1 Mg at 2.09 Å, 1 Co at 2.13 Å
O ×1 at 0.4047 0.7512 0.2349; neighbours 1 P at 1.55 Å, 1 V at 2.14 Å, 1 Sn at 2.23 Å
O ×1 at 0.0525 0.9712 0.2851; neighbours 1 P at 1.56 Å, 1 Sn at 2.12 Å, 1 Co at 2.20 Å
O ×1 at 0.6121 0.3984 0.2322; neighbours 1 P at 1.55 Å, 1 V at 2.02 Å, 1 Sn at 2.22 Å
O ×1 at 0.3718 0.2490 0.4191; neighbours 1 P at 1.49 Å, 1 V at 1.97 Å
O ×1 at 0.6987 0.0527 0.2622; neighbours 1 P at 1.54 Å, 1 Sn at 2.14 Å, 1 Co at 2.23 Å
O ×1 at 0.4610 0.3283 0.0952; neighbours 1 P at 1.54 Å, 1 V at 1.84 Å
O ×1 at 0.0977 0.5451 0.0418; neighbours 1 P at 1.55 Å, 1 V at 2.09 Å, 1 Mg at 2.13 Å
O ×1 at 0.3096 0.1073 0.0948; neighbours 1 P at 1.51 Å, 1 V at 1.92 Å
Volume 460.0 Å³ per formula unit, formation energy -8622 kJ/mol